## Relaxed crystal structures (calculated, machine-learned potential, ±0.03 eV/atom)

### NaSrBiTiO6
Space group F-43m (No. 216), 40 atoms in the conventional cell
Cell: a = 7.957 Å
Na ×4 at 0.7500 0.7500 0.2500; neighbours 12 O at 2.81 Å
Sr ×4 at 0.7500 0.7500 0.7500; neighbours 12 O at 2.81 Å
Ti ×4 at 0.0000 0.0000 0.0000; neighbours 6 O at 1.94 Å
Bi ×4 at 0.0000 0.5000 0.0000; neighbours 6 O at 2.04 Å
O ×24 at 0.7568 0.0000 0.0000; neighbours 1 Ti at 1.94 Å, 1 Bi at 2.04 Å, 2 Sr at 2.81 Å, 2 Na at 2.81 Å
Volume 126.0 Å³ per formula unit, formation energy −2.277 eV/atom
Same arrangement of atoms: SrEuFeSbO6, CaTbEuSbO6, BaCaHfSnO6, KZnNdWO6

---

### NaBi5Ta4O18
Space group Cm (No. 8), 56 atoms in the conventional cell
Cell: a = 5.434 Å, b = 24.925 Å, c = 5.473 Å, β = 90.30 °
Na ×2 at 0.2383 0.5000 0.4846; neighbours 9 O at 2.44–3.05 Å
Ta ×4 at 0.7428 0.0840 0.9560; neighbours 6 O at 1.87–2.15 Å
Ta ×4 at 0.7462 0.4152 0.4607; neighbours 6 O at 1.87–2.16 Å
Bi ×2 at 0.7209 0.5000 0.0111; neighbours 8 O at 2.19–2.67 Å
Bi ×4 at 0.7802 0.3012 0.0254; neighbours 6 O at 2.17–2.56 Å
Bi ×4 at 0.7267 0.2000 0.5232; neighbours 6 O at 2.16–2.57 Å
O ×4 at 0.5570 0.4150 0.1377; neighbours 2 Ta at 1.97–2.04 Å, 1 Bi at 2.40 Å
O ×4 at 0.9581 0.0882 0.6501; neighbours 2 Ta at 1.88–2.05 Å, 1 Na at 2.66 Å
O ×4 at 0.5146 0.2502 0.2449; neighbours 4 Bi at 2.17–2.52 Å
O ×4 at 0.9868 0.2505 0.7430; neighbours 4 Bi at 2.16–2.56 Å
O ×4 at 0.0362 0.4339 0.2243; neighbours 2 Ta at 1.91–2.10 Å, 1 Na at 2.44 Å, 1 Bi at 2.64 Å
O ×4 at 0.4685 0.0670 0.7232; neighbours 2 Ta at 1.92–2.00 Å, 1 Na at 2.58 Å, 1 Bi at 2.67 Å
O ×2 at 0.8244 0.0000 0.9302; neighbours 2 Ta at 2.15 Å, 1 Bi at 2.20 Å, 1 Na at 2.48 Å
O ×2 at 0.1818 0.0000 0.4092; neighbours 2 Ta at 2.16 Å, 1 Bi at 2.19 Å, 2 Na at 2.45–3.05 Å
O ×4 at 0.6857 0.1580 0.9499; neighbours 1 Ta at 1.87 Å, 2 Bi at 2.46–2.57 Å
O ×4 at 0.8144 0.3420 0.4348; neighbours 1 Ta at 1.87 Å, 2 Bi at 2.47–2.52 Å
Volume 370.7 Å³ per formula unit, formation energy −2.255 eV/atom